Mixtures of solids and their lowest-energy products at 0 K (computed, from a machine-learned potential)

Eu2O3 + CaO: no products of lower energy found

EuSe + Lu2Se3 = EuLu2Se4
Formation energies (eV): EuSe −4.73; Lu2Se3 −10.60; EuLu2Se4 −15.59.
ΔE = 1×(−15.59) − 1×(−4.73) − 1×(−10.60) = −0.26 ± 0.2 eV

CeF4 + PdF4: no products of lower energy found

2 FeF3 + 3 Ca = 2 Fe + 3 CaF2
Formation energies (eV): FeF3 −10.328; Ca 0.000; Fe 0.000; CaF2 −12.776.
ΔE = 2×(0.000) + 3×(−12.776) − 2×(−10.328) − 3×(0.000) ≈ −17.67 ± 0.2 eV

Li2Te + Tm: no products of lower energy found

2 PtI2 + 2 TlI3 = PtI4 + Tl2PtI6
Formation energies (eV): PtI2 −0.35; TlI3 −1.34; PtI4 −0.63; Tl2PtI6 −3.62.
ΔE = 1×(−0.63) + 1×(−3.62) − 2×(−0.35) − 2×(−1.34) = −0.87 ± 0.1 eV

3 FeCl2 + 2 Al = 3 Fe + 2 AlCl3
Formation energies (eV): FeCl2 −3.5794; Al 0.0000; Fe 0.0000; AlCl3 −7.3658.
ΔE = 3×(0.0000) + 2×(−7.3658) − 3×(−3.5794) − 2×(0.0000) ≈ −3.99 ± 0.2 eV

WSe2 + EuSe: no products of lower energy found

PbS + IrS2: no products of lower energy found

MnBr2 + Tc: no products of lower energy found


Eu oxides (±0.03 eV per atom of the compound)

compound,O per Eu,formation energy per Eu (eV),formation energy per O (eV)
EuO,1.00,-6.18,-6.18
Eu3O4,1.33,-7.81,-5.86
Eu2O3,1.50,-8.64,-5.76

6 EuO + O2 → 2 Eu3O4: -9.79 ± 0.3 eV, or -4.89 per O